Crystal structure (computed, from a machine-learned potential, ±0.05 eV per atom)

DyTaOs2
Space group Fm-3m (No. 225), 16 atoms in the conventional cell
Cell: a = 6.510 Å
Dy ×4 at 0.5000 0.5000 0.5000; neighbours 8 Os at 2.82 Å, 6 Ta at 3.25 Å, 12 Dy at 4.60 Å
Ta ×4 at 0.5000 0.5000 0.0000; neighbours 8 Os at 2.82 Å, 6 Dy at 3.25 Å
Os ×8 at 0.7500 0.2500 0.2500; neighbours 4 Ta at 2.82 Å, 4 Dy at 2.82 Å, 6 Os at 3.25 Å
Volume 69.0 Å³ per formula unit, formation energy -0.85 eV per formula unit
Same arrangement of atoms: NpRh2In, LiThRh2, LuPaOs2, HoCu2In

* * *

Crystal structures (±0.07 eV/atom)

### CaAu2Zn
Space group Pmm2 (No. 25), 4 atoms in the conventional cell
Cell: a = 3.556 Å, b = 4.701 Å, c = 5.104 Å
Ca ×1 at 0.5000 0.0000 0.9714; neighbours 8 Au at 3.10–3.12 Å, 4 Zn at 3.33 Å, 2 Ca at 3.56 Å
Zn ×1 at 0.0000 0.5000 0.2750; neighbours 4 Au at 2.53–2.58 Å, 4 Ca at 3.33 Å
Au ×1 at 0.0000 0.0000 0.4736; neighbours 2 Zn at 2.56 Å, 2 Au at 2.82 Å, 4 Ca at 3.10–3.12 Å
Au ×1 at 0.0000 0.5000 0.7801; neighbours 2 Zn at 2.53–2.58 Å, 2 Au at 2.82 Å, 4 Ca at 3.10 Å
Volume 85.3 Å³ per formula unit, formation energy -0.410 eV/atom

### RbTmW2O8
Space group P2_1/c (No. 14), 48 atoms in the conventional cell
Cell: a = 8.826 Å, b = 10.169 Å, c = 7.874 Å, β = 98.65 °
Rb ×4 at 0.5143 0.2148 0.0758; neighbours 10 O at 2.76–3.56 Å
Tm ×4 at 0.0642 0.7735 0.0214; neighbours 8 O at 2.21–2.75 Å
W ×4 at 0.2258 0.0133 0.2860; neighbours 6 O at 1.73–2.40 Å
W ×4 at 0.1651 0.4862 0.1786; neighbours 6 O at 1.72–2.65 Å
O ×4 at 0.0092 0.3910 0.2562; neighbours 2 W at 1.86–2.40 Å, 2 Tm at 2.29–2.75 Å
O ×4 at 0.4001 0.0893 0.3488; neighbours 1 W at 1.73 Å, 2 Rb at 2.76–2.81 Å
O ×4 at 0.1336 0.1204 0.1201; neighbours 1 W at 1.80 Å, 1 Tm at 2.21 Å, 1 Rb at 3.56 Å
O ×4 at 0.7268 0.3754 0.3402; neighbours 1 W at 1.80 Å, 1 Tm at 2.25 Å, 2 Rb at 2.97–3.06 Å
O ×4 at 0.3317 0.4092 0.2673; neighbours 1 W at 1.72 Å, 3 Rb at 2.98–3.54 Å
O ×4 at 0.2286 0.6016 0.9992; neighbours 2 W at 1.98–2.04 Å, 1 Tm at 2.30 Å, 1 Rb at 3.06 Å
O ×4 at 0.1562 0.6389 0.2954; neighbours 1 W at 1.81 Å, 2 Tm at 2.25–2.58 Å, 1 Rb at 3.03 Å
O ×4 at 0.0946 0.1035 0.4536; neighbours 3 W at 2.01–2.65 Å, 1 Tm at 2.25 Å
Volume 174.7 Å³ per formula unit, formation energy -2.715 eV/atom

### UMn2Si2
Space group I4/mmm (No. 139), 10 atoms in the conventional cell
Cell: a = 3.888 Å, c = 10.306 Å
U ×2 at 0.5000 0.5000 0.5000; neighbours 8 Si at 3.00 Å, 8 Mn at 3.23 Å, 4 U at 3.89 Å
Mn ×4 at 0.5000 0.0000 0.7500; neighbours 4 Si at 2.39 Å, 4 Mn at 2.75 Å, 4 U at 3.23 Å
Si ×4 at 0.0000 0.0000 0.6153; neighbours 1 Si at 2.38 Å, 4 Mn at 2.39 Å, 4 U at 3.00 Å
Volume 77.9 Å³ per formula unit, formation energy -0.522 eV/atom

### Mn2PO5
Space group Pnma (No. 62), 32 atoms in the conventional cell
Cell: a = 8.047 Å, b = 6.097 Å, c = 7.685 Å
Mn ×4 at 0.5000 0.0000 0.0000; neighbours 6 O at 1.89–2.16 Å
Mn ×4 at 0.8501 0.2500 0.1183; neighbours 5 O at 2.00–2.58 Å
P ×4 at 0.8159 0.7500 0.1698; neighbours 4 O at 1.50–1.55 Å
O ×4 at 0.9713 0.7500 0.0621; neighbours 1 P at 1.50 Å, 1 Mn at 2.00 Å
O ×8 at 0.7115 0.9582 0.1360; neighbours 1 P at 1.54 Å, 2 Mn at 2.01–2.10 Å
O ×4 at 0.3605 0.7500 0.1346; neighbours 1 P at 1.55 Å, 3 Mn at 2.16–2.58 Å
O ×4 at 0.4513 0.2500 0.1363; neighbours 3 Mn at 1.89–2.05 Å
Volume 94.3 Å³ per formula unit, formation energy -2.362 eV/atom

### RbAgSe4
Space group P2_12_12_1 (No. 19), 24 atoms in the conventional cell
Cell: a = 5.753 Å, b = 8.846 Å, c = 13.183 Å
Rb ×4 at 0.6629 0.9452 0.1601; neighbours 12 Se at 3.44–4.37 Å
Ag ×4 at 0.4647 0.3612 0.0664; neighbours 5 Se at 2.59–3.27 Å
Se ×4 at 0.3743 0.8164 0.6167; neighbours 1 Se at 2.37 Å, 2 Ag at 2.59–2.61 Å, 3 Rb at 3.44–3.94 Å
Se ×4 at 0.6324 0.6338 0.6842; neighbours 2 Se at 2.37 Å, 1 Ag at 2.79 Å, 3 Rb at 3.46–3.92 Å
Se ×4 at 0.3154 0.6362 0.1041; neighbours 1 Se at 2.35 Å, 1 Ag at 2.63 Å, 3 Rb at 3.47–3.66 Å
Se ×4 at 0.9196 0.5817 0.0790; neighbours 2 Se at 2.35–2.38 Å, 1 Ag at 3.27 Å, 3 Rb at 3.46–4.37 Å
Volume 167.7 Å³ per formula unit, formation energy -0.459 eV/atom

### PbPO3
Space group Cmc2_1 (No. 36), 80 atoms in the conventional cell
Cell: a = 11.075 Å, b = 13.777 Å, c = 7.937 Å
P ×4 at 0.0000 0.6918 0.7777; neighbours 3 O at 1.53 Å
P ×8 at 0.2584 0.0333 0.9173; neighbours 3 O at 1.53 Å
P ×4 at 0.0000 0.8034 0.3071; neighbours 3 O at 1.52 Å
Pb ×8 at 0.7736 0.7865 0.0116; neighbours 9 O at 2.41–3.07 Å
Pb ×4 at 0.0000 0.0489 0.1468; neighbours 7 O at 2.34–3.05 Å
Pb ×4 at 0.0000 0.5662 0.1935; neighbours 9 O at 2.45–3.02 Å
O ×8 at 0.8853 0.7414 0.7136; neighbours 1 P at 1.53 Å, 2 Pb at 2.41–2.74 Å
O ×8 at 0.1353 0.9822 0.9045; neighbours 1 P at 1.54 Å, 3 Pb at 2.57–3.00 Å
O ×8 at 0.2542 0.1136 0.0508; neighbours 1 P at 1.53 Å, 3 Pb at 2.41–3.05 Å
O ×4 at 0.0000 0.8791 0.1671; neighbours 1 P at 1.52 Å, 3 Pb at 2.34–3.07 Å
O ×8 at 0.8863 0.7394 0.3009; neighbours 1 P at 1.54 Å, 3 Pb at 2.46–2.83 Å
O ×8 at 0.3625 0.9624 0.9509; neighbours 1 P at 1.53 Å, 3 Pb at 2.58–2.90 Å
O ×4 at 0.0000 0.6893 0.9704; neighbours 1 P at 1.53 Å, 3 Pb at 2.45–2.86 Å
Volume 75.7 Å³ per formula unit, formation energy -1.647 eV/atom

### Rb4PbO3
Space group Pbca (No. 61), 64 atoms in the conventional cell
Cell: a = 6.744 Å, b = 11.718 Å, c = 19.548 Å
Rb ×8 at 0.4589 0.8791 0.2008; neighbours 4 O at 2.79–3.73 Å
Rb ×8 at 0.2752 0.6911 0.9437; neighbours 5 O at 2.76–3.60 Å
Rb ×8 at 0.2530 0.5575 0.5358; neighbours 5 O at 2.81–3.06 Å
Rb ×8 at 0.1269 0.6705 0.1556; neighbours 3 O at 2.71–2.80 Å
Pb ×8 at 0.1117 0.5659 0.3469; neighbours 3 O at 2.16–2.18 Å
O ×8 at 0.4557 0.8515 0.5694; neighbours 1 Pb at 2.17 Å, 6 Rb at 2.79–3.73 Å
O ×8 at 0.0386 0.9017 0.1584; neighbours 1 Pb at 2.18 Å, 5 Rb at 2.77–2.96 Å
O ×8 at 0.3765 0.9838 0.9010; neighbours 1 Pb at 2.16 Å, 6 Rb at 2.71–3.60 Å
Volume 193.1 Å³ per formula unit, formation energy -1.335 eV/atom

### Cu2HgSnS4
Space group I-42m (No. 121), 16 atoms in the conventional cell
Cell: a = 5.563 Å, c = 10.855 Å
Cu ×4 at 0.5000 0.0000 0.2500; neighbours 4 S at 2.31 Å
Sn ×2 at 0.0000 0.0000 0.5000; neighbours 4 S at 2.41 Å
Hg ×2 at 0.5000 0.5000 0.5000; neighbours 4 S at 2.54 Å
S ×8 at 0.2603 0.7397 0.1382; neighbours 2 Cu at 2.31 Å, 1 Sn at 2.41 Å, 1 Hg at 2.54 Å
Volume 168.0 Å³ per formula unit, formation energy -0.431 eV/atom